## Crystal structure (calculated, machine-learned potential, ±0.03 eV/atom)

LaB3O6
Space group P2_1/c (No. 14), 40 atoms in the conventional cell
Cell: a = 4.222 Å, b = 11.680 Å, c = 7.276 Å, β = 91.19 °
La ×4; neighbours 12 O at 2.44–3.31 Å
B ×4; neighbours 4 O at 1.44–1.54 Å
B ×4; neighbours 4 O at 1.44–1.53 Å
B ×4; neighbours 4 O at 1.45–1.50 Å
O ×4; neighbours 3 B at 1.50–1.54 Å, 1 La at 3.31 Å
O ×4; neighbours 2 B at 1.45 Å, 2 La at 2.53–2.96 Å
O ×4; neighbours 1 B at 1.44 Å, 3 La at 2.44–2.59 Å
O ×4; neighbours 2 B at 1.44–1.46 Å, 2 La at 2.58–3.07 Å
O ×4; neighbours 2 B at 1.44 Å, 2 La at 2.51–3.25 Å
O ×4; neighbours 2 B at 1.46–1.47 Å, 2 La at 2.66–2.68 Å
Volume 89.7 Å³ per formula unit, formation energy -3.112 eV/atom

---

## Polymorphs of LaBO3 (±3 kJ/mol)

a) Pnma, 61.0 Å³ per formula unit, energy above the lowest 0.0 kJ/mol; a = 5.831 Å, b = 5.080 Å, c = 8.233 Å
   La (0.256, 0.250, 0.916): 9 O at 2.44–2.70 Å
   B (0.416, 0.250, 0.260): 3 O at 1.37 Å
   O (0.098, 0.750, 0.926): 1 B at 1.37 Å, 3 La at 2.44–2.70 Å
   O (0.089, 0.983, 0.676): 1 B at 1.37 Å, 3 La at 2.48–2.61 Å
b) P2_1/m, 63.3 Å³ per formula unit, energy above the lowest 8.7 kJ/mol; a = 4.180 Å, b = 5.057 Å, c = 6.292 Å, β = 107.9 °
   La (0.121, 0.250, 0.276): 9 O at 2.41–2.75 Å
   B (0.498, 0.250, 0.753): 3 O at 1.37 Å
   O (0.342, 0.016, 0.672): 1 B at 1.37 Å, 3 La at 2.46–2.65 Å
   O (0.171, 0.750, 0.118): 1 B at 1.37 Å, 3 La at 2.41–2.75 Å

---

## Crystal structures (±3 kJ/mol per atom)

### LaB3O6
Space group C2/c (No. 15), 40 atoms in the conventional cell
Cell: a = 9.883 Å, b = 8.131 Å, c = 6.472 Å, β = 126.89 °
La ×4 at 0.0000 0.1967 0.2500
B ×4 at 0.0000 0.7793 0.2500
B ×8 at 0.7745 0.5694 0.9205
O ×8 at 0.8971 0.6893 0.0093
O ×8 at 0.8939 0.8874 0.2848
O ×8 at 0.7999 0.4160 0.0062
Volume 104.0 Å³ per formula unit, formation energy −2987 kJ/mol

### La3B5O12
Space group Pnma (No. 62), 80 atoms in the conventional cell
Cell: a = 6.522 Å, b = 8.087 Å, c = 17.795 Å
La ×8 at 0.5336 0.5124 0.8977
La ×4 at 0.4803 0.2500 0.3061
B ×4 at 0.5774 0.7500 0.3855
B ×8 at 0.6308 0.6029 0.2604
B ×4 at 0.6628 0.7500 0.5228
B ×4 at 0.7093 0.2500 0.5183
O ×4 at 0.5391 0.2500 0.4600
O ×8 at 0.6365 0.6006 0.3374
O ×4 at 0.5760 0.7500 0.2235
O ×4 at 0.6256 0.2500 0.5950
O ×8 at 0.6689 0.0348 0.2210
O ×4 at 0.6694 0.7500 0.8281
O ×8 at 0.6708 0.6019 0.0073
O ×4 at 0.7061 0.2500 0.0828
O ×4 at 0.7300 0.7500 0.4475
Volume 234.6 Å³ per formula unit, formation energy −6131 kJ/mol

---

## Polymorphs of Ba3La (±3 kJ/mol)

1) Pm-3m, 210.5 Å³ per formula unit, relative energy 6.1 kJ/mol
   Ba: 8 Ba at 4.21 Å, 4 La at 4.21 Å
   La: 12 Ba at 4.21 Å
2) P6_3/mmc, 210.9 Å³ per formula unit, relative energy 0.0 kJ/mol
   Ba: 8 Ba at 4.10–4.35 Å, 4 La at 4.15–4.23 Å
   La: 12 Ba at 4.15–4.23 Å

---

## Crystal structures (±0.7 kcal/mol per atom)

### Ba4La8Mn11SnO36
Space group P1 (No. 1), 60 atoms in the conventional cell
Cell: a = 5.505 Å, b = 9.665 Å, c = 14.556 Å, α = 108.70 °, β = 100.50 °, γ = 90.37 °
Ba ×1 at 0.2829 0.9548 0.5798; neighbours 12 O at 2.64–3.14 Å
Ba ×1 at 0.1223 0.1331 0.2549; neighbours 12 O at 2.66–3.16 Å
Ba ×1 at 0.9618 0.2924 0.9145; neighbours 12 O at 2.63–3.01 Å
Ba ×1 at 0.4572 0.7849 0.9137; neighbours 12 O at 2.63–2.99 Å
La ×1 at 0.5389 0.2297 0.0875; neighbours 12 O at 2.49–3.25 Å
La ×1 at 0.0420 0.6981 0.0828; neighbours 12 O at 2.49–3.36 Å
La ×1 at 0.2054 0.5443 0.4154; neighbours 12 O at 2.46–3.11 Å
La ×1 at 0.7077 0.0503 0.4195; neighbours 12 O at 2.51–3.10 Å
La ×1 at 0.8640 0.8693 0.7395; neighbours 12 O at 2.47–3.09 Å
La ×1 at 0.6305 0.6293 0.2500; neighbours 12 O at 2.46–2.94 Å
La ×1 at 0.3780 0.3753 0.7533; neighbours 12 O at 2.47–3.14 Å
La ×1 at 0.7965 0.4568 0.5874; neighbours 12 O at 2.48–3.04 Å
Mn ×1 at 0.5056 0.5005 0.9997; neighbours 6 O at 1.90–1.98 Å
Mn ×1 at 0.6665 0.3394 0.3374; neighbours 6 O at 1.89–2.01 Å
Mn ×1 at 0.3295 0.6597 0.6641; neighbours 6 O at 1.87–1.96 Å
Mn ×1 at 0.1664 0.8373 0.3317; neighbours 6 O at 1.91–2.09 Å
Mn ×1 at 0.0837 0.4210 0.1691; neighbours 6 O at 1.88–1.97 Å
Mn ×1 at 0.8318 0.1642 0.6665; neighbours 6 O at 1.93–2.11 Å
Mn ×1 at 0.7446 0.7451 0.4955; neighbours 6 O at 1.90–2.05 Å
Mn ×1 at 0.5841 0.9188 0.1685; neighbours 6 O at 1.94–2.13 Å
Mn ×1 at 0.2511 0.2549 0.5039; neighbours 6 O at 1.92–1.96 Å
Mn ×1 at 0.4180 0.0809 0.8306; neighbours 6 O at 1.92–2.14 Å
Mn ×1 at 0.9185 0.5814 0.8325; neighbours 6 O at 1.90–2.04 Å
Sn ×1 at 1.0000 0.9992 0.0005; neighbours 6 O at 2.03–2.05 Å
O ×1 at 0.7795 0.4557 0.0916; neighbours 2 Mn at 1.94–1.97 Å, 3 La at 2.53–2.79 Å, 1 Ba at 2.91 Å
O ×1 at 0.8788 0.3668 0.2471; neighbours 2 Mn at 1.92–1.99 Å, 1 Ba at 2.66 Å, 3 La at 2.66–2.88 Å
O ×1 at 0.0967 0.6175 0.2512; neighbours 2 Mn at 1.88–2.06 Å, 4 La at 2.57–2.94 Å
O ×1 at 0.0776 0.2168 0.0822; neighbours 1 Mn at 1.97 Å, 1 Sn at 2.05 Å, 2 La at 2.53–2.98 Å, 2 Ba at 2.73–2.85 Å
O ×1 at 0.4278 0.7700 0.4144; neighbours 2 Mn at 1.96–1.98 Å, 3 La at 2.50–3.08 Å, 1 Ba at 2.75 Å
O ×1 at 0.2606 0.9373 0.0958; neighbours 1 Mn at 1.94 Å, 1 Sn at 2.04 Å, 2 La at 2.54–3.25 Å, 2 Ba at 2.72–2.99 Å
O ×1 at 0.2889 0.4864 0.0913; neighbours 2 Mn at 1.97 Å, 3 La at 2.49–2.84 Å, 1 Ba at 2.92 Å
O ×1 at 0.5495 0.6678 0.5782; neighbours 2 Mn at 1.91–2.05 Å, 3 La at 2.48–2.80 Å, 1 Ba at 3.14 Å
O ×1 at 0.4184 0.8543 0.2558; neighbours 2 Mn at 1.94–1.96 Å, 3 La at 2.46–2.92 Å, 1 Ba at 3.16 Å
O ×1 at 0.3877 0.3912 0.2471; neighbours 2 Mn at 1.92–2.01 Å, 3 La at 2.63–2.79 Å, 1 Ba at 2.93 Å
O ×1 at 0.7721 0.9391 0.5857; neighbours 2 Mn at 1.90–2.11 Å, 2 La at 2.51–2.91 Å, 2 Ba at 2.69–2.83 Å
O ×1 at 0.6161 0.1350 0.2713; neighbours 2 Mn at 1.89–2.13 Å, 2 La at 2.51–3.06 Å, 2 Ba at 2.68–2.84 Å
O ×1 at 0.7379 0.5494 0.4040; neighbours 2 Mn at 1.93–1.95 Å, 4 La at 2.55–3.04 Å
O ×1 at 0.5775 0.6997 0.0800; neighbours 2 Mn at 1.90–2.09 Å, 3 La at 2.55–2.96 Å, 1 Ba at 2.77 Å
O ×1 at 0.1032 0.1070 0.7536; neighbours 2 Mn at 1.95–1.98 Å, 2 La at 2.57–3.00 Å, 2 Ba at 2.70–2.84 Å
O ×1 at 0.9447 0.2985 0.4310; neighbours 2 Mn at 1.95–1.99 Å, 3 La at 2.58–2.86 Å, 1 Ba at 2.90 Å
O ×1 at 0.9206 0.8177 0.4052; neighbours 2 Mn at 1.91–2.05 Å, 3 La at 2.51–3.11 Å, 1 Ba at 2.86 Å
O ×1 at 0.7393 0.9987 0.0839; neighbours 1 Mn at 1.96 Å, 1 Sn at 2.04 Å, 2 La at 2.49–3.36 Å, 2 Ba at 2.84–2.88 Å
O ×1 at 0.2520 0.0328 0.9230; neighbours 1 Mn at 1.92 Å, 1 Sn at 2.03 Å, 2 Ba at 2.63–3.01 Å, 2 La at 2.74–3.06 Å
O ×1 at 0.0455 0.1921 0.5814; neighbours 2 Mn at 1.93–1.95 Å, 1 Ba at 2.64 Å, 3 La at 2.68–2.89 Å
O ×1 at 0.0517 0.6920 0.5702; neighbours 2 Mn at 1.96–2.00 Å, 3 La at 2.55–2.88 Å, 1 Ba at 2.78 Å
O ×1 at 0.8990 0.8727 0.2342; neighbours 2 Mn at 1.95 Å, 3 La at 2.57–3.07 Å, 1 Ba at 2.70 Å
O ×1 at 0.4599 0.2959 0.9316; neighbours 2 Mn at 1.90–2.11 Å, 2 La at 2.52–2.90 Å, 2 Ba at 2.71–2.82 Å
O ×1 at 0.2584 0.4488 0.5998; neighbours 2 Mn at 1.94 Å, 4 La at 2.52–3.08 Å
O ×1 at 0.4008 0.8587 0.7357; neighbours 2 Mn at 1.87–2.14 Å, 2 La at 2.54–2.97 Å, 2 Ba at 2.69–2.87 Å
O ×1 at 0.2452 0.0574 0.4168; neighbours 2 Mn at 1.92–2.09 Å, 2 La at 2.54–2.97 Å, 2 Ba at 2.66–2.83 Å
O ×1 at 0.5954 0.6045 0.7462; neighbours 2 Mn at 1.91–2.04 Å, 3 La at 2.55–2.99 Å, 1 Ba at 2.74 Å
O ×1 at 0.5910 0.1497 0.7474; neighbours 2 Mn at 1.93–1.96 Å, 2 La at 2.47–3.09 Å, 2 Ba at 2.81–2.83 Å
O ×1 at 0.4446 0.3359 0.4307; neighbours 2 Mn at 1.96–1.99 Å, 3 La at 2.46–3.10 Å, 1 Ba at 2.94 Å
O ×1 at 0.7183 0.5254 0.9148; neighbours 2 Mn at 1.92–1.96 Å, 2 Ba at 2.63–2.90 Å, 2 La at 2.70–2.77 Å
O ×1 at 0.5655 0.2208 0.5788; neighbours 2 Mn at 1.96 Å, 3 La at 2.56–2.88 Å, 1 Ba at 3.00 Å
O ×1 at 0.7343 0.0308 0.8941; neighbours 1 Mn at 1.96 Å, 1 Sn at 2.03 Å, 2 La at 2.52–3.23 Å, 2 Ba at 2.72–2.93 Å
O ×1 at 0.9496 0.7797 0.9263; neighbours 1 Mn at 1.95 Å, 1 Sn at 2.04 Å, 2 La at 2.61–3.07 Å, 2 Ba at 2.68–2.84 Å
O ×1 at 0.9085 0.3866 0.7443; neighbours 2 Mn at 1.90–2.08 Å, 3 La at 2.56–2.95 Å, 1 Ba at 2.87 Å
O ×1 at 0.0855 0.6498 0.7442; neighbours 2 Mn at 1.95–1.98 Å, 3 La at 2.47–3.14 Å, 1 Ba at 2.83 Å
O ×1 at 0.2306 0.5370 0.9125; neighbours 2 Mn at 1.90–2.02 Å, 2 La at 2.62–2.85 Å, 2 Ba at 2.69–2.79 Å
Volume 719.5 Å³ per formula unit, formation energy -3928 kcal/mol

### Ba2La2MnW2O12
Space group R-3m (No. 166), 57 atoms in the conventional cell
Cell: a = 5.678 Å, c = 27.211 Å
Ba ×6 at 0.0000 0.0000 0.1325; neighbours 12 O at 2.78–3.10 Å
La ×6 at 0.0000 0.0000 0.2942; neighbours 12 O at 2.61–2.84 Å
Mn ×3 at 0.0000 0.0000 0.0000; neighbours 6 O at 2.08 Å
W ×6 at 0.3333 0.6667 0.0876; neighbours 6 O at 1.84–1.99 Å
O ×18 at 0.6661 0.8330 0.2147; neighbours 1 W at 1.84 Å, 1 La at 2.72 Å, 3 Ba at 2.78–2.86 Å
O ×18 at 0.4856 0.5144 0.2940; neighbours 1 W at 1.99 Å, 1 Mn at 2.08 Å, 3 La at 2.61–2.84 Å, 1 Ba at 3.10 Å
Volume 253.2 Å³ per formula unit, formation energy -1315 kcal/mol

### BaLa2MnS5
Space group I4/mcm (No. 140), 36 atoms in the conventional cell
Cell: a = 7.955 Å, c = 13.775 Å
Ba ×4 at 0.0000 0.0000 0.2500; neighbours 10 S at 3.41–3.44 Å
La ×8 at 0.6609 0.8391 0.5000; neighbours 8 S at 2.80–3.11 Å
Mn ×4 at 0.0000 0.5000 0.2500; neighbours 4 S at 2.34 Å
S ×16 at 0.8472 0.3472 0.1346; neighbours 1 Mn at 2.34 Å, 3 La at 2.80–3.11 Å, 2 Ba at 3.41 Å
S ×4 at 0.0000 0.0000 0.5000; neighbours 4 La at 2.99 Å, 2 Ba at 3.44 Å
Volume 217.9 Å³ per formula unit, formation energy -457 kcal/mol

### NaBaLaWO6
Space group F-43m (No. 216), 40 atoms in the conventional cell
Cell: a = 8.528 Å
Ba ×4 at 0.5000 0.5000 0.5000; neighbours 12 O at 3.02 Å
Na ×4 at 0.5000 0.5000 0.0000; neighbours 12 O at 3.02 Å
La ×4 at 0.7500 0.2500 0.7500; neighbours 6 O at 2.35 Å
W ×4 at 0.7500 0.2500 0.2500; neighbours 6 O at 1.92 Å
O ×24 at 0.4747 0.7500 0.2500; neighbours 1 W at 1.92 Å, 1 La at 2.35 Å, 2 Na at 3.02 Å, 2 Ba at 3.02 Å
Volume 155.0 Å³ per formula unit, formation energy -649 kcal/mol

### NaBaLaWO6
Space group Pnnn (No. 48), 40 atoms in the conventional cell, origin choice 2
Cell: a = 8.360 Å, b = 8.440 Å, c = 8.444 Å
Ba ×2 at 0.7500 0.7500 0.7500; neighbours 12 O at 2.83–3.18 Å
Ba ×2 at 0.2500 0.2500 0.7500; neighbours 12 O at 2.66–3.51 Å
Na ×2 at 0.7500 0.2500 0.2500; neighbours 4 O at 2.53 Å
Na ×2 at 0.2500 0.7500 0.2500; neighbours 4 O at 2.49 Å
La ×4 at 0.0000 0.0000 0.0000; neighbours 6 O at 2.35–2.40 Å
W ×4 at 0.5000 0.5000 0.5000; neighbours 6 O at 1.92 Å
O ×8 at 0.7205 0.4715 0.5567; neighbours 1 W at 1.92 Å, 1 La at 2.40 Å, 1 Na at 2.49 Å, 2 Ba at 2.87–3.51 Å
O ×8 at 0.4475 0.5242 0.7214; neighbours 1 W at 1.93 Å, 1 La at 2.40 Å, 1 Na at 2.53 Å, 2 Ba at 2.85–3.18 Å
O ×8 at 0.5413 0.7245 0.4867; neighbours 1 W at 1.93 Å, 1 La at 2.35 Å, 2 Ba at 2.66–2.83 Å
Volume 148.9 Å³ per formula unit, formation energy -658 kcal/mol

### Ba2LaNbO6
Space group Pn-3 (No. 201), 40 atoms in the conventional cell, origin choice 2
Cell: a = 8.628 Å
Ba ×2 at 0.2500 0.2500 0.2500; neighbours 12 O at 3.05 Å
Ba ×6 at 0.7500 0.7500 0.2500; neighbours 12 O at 2.74–3.37 Å
La ×4 at 0.5000 0.5000 0.5000; neighbours 6 O at 2.37 Å
Nb ×4 at 0.0000 0.0000 0.0000; neighbours 6 O at 1.99 Å
O ×24 at 0.9759 0.0274 0.2281; neighbours 1 Nb at 1.99 Å, 1 La at 2.37 Å, 4 Ba at 2.74–3.37 Å
Volume 160.6 Å³ per formula unit, formation energy -764 kcal/mol

### BaSrLaNbO6
Space group P222 (No. 16), 40 atoms in the conventional cell
Cell: a = 8.490 Å, b = 8.550 Å, c = 8.559 Å
Ba ×1 at 0.5000 0.0000 0.5000; neighbours 12 O at 2.83–3.21 Å
Ba ×1 at 0.0000 0.5000 0.0000; neighbours 12 O at 2.89–3.13 Å
Ba ×1 at 0.5000 0.5000 0.0000; neighbours 12 O at 2.68–3.46 Å
Ba ×1 at 0.5000 0.0000 0.0000; neighbours 12 O at 2.71–3.56 Å
Sr ×1 at 0.0000 0.0000 0.0000; neighbours 12 O at 2.49–3.36 Å
Sr ×1 at 0.0000 0.5000 0.5000; neighbours 8 O at 2.59–2.89 Å
Sr ×1 at 0.5000 0.5000 0.5000; neighbours 8 O at 2.50–3.21 Å
Sr ×1 at 0.0000 0.0000 0.5000; neighbours 12 O at 2.56–3.34 Å
La ×4 at 0.7505 0.2512 0.7481; neighbours 6 O at 2.35–2.40 Å
Nb ×4 at 0.2451 0.7514 0.2532; neighbours 6 O at 1.98–2.02 Å
O ×4 at 0.2937 0.9780 0.2410; neighbours 1 Nb at 1.98 Å, 1 La at 2.37 Å, 2 Ba at 2.71–2.83 Å, 2 Sr at 3.24–3.34 Å
O ×4 at 0.4743 0.7088 0.2968; neighbours 1 Nb at 2.02 Å, 1 La at 2.40 Å, 1 Sr at 2.50 Å, 3 Ba at 3.05–3.56 Å
O ×4 at 0.1972 0.7751 0.4794; neighbours 1 Nb at 1.99 Å, 1 La at 2.35 Å, 2 Sr at 2.56–2.89 Å, 1 Ba at 3.21 Å
O ×4 at 0.2001 0.5226 0.2728; neighbours 1 Nb at 2.00 Å, 1 La at 2.37 Å, 2 Sr at 2.59–3.21 Å, 2 Ba at 2.89–3.46 Å
O ×4 at 0.0210 0.7936 0.2033; neighbours 1 Nb at 1.98 Å, 1 La at 2.36 Å, 2 Sr at 2.49–3.10 Å, 1 Ba at 3.06 Å
O ×4 at 0.2858 0.7293 0.0239; neighbours 1 Nb at 2.00 Å, 1 La at 2.39 Å, 3 Ba at 2.68–3.13 Å, 1 Sr at 3.36 Å
Volume 155.3 Å³ per formula unit, formation energy -761 kcal/mol

### Ba4LaTiNb3O15
Space group P3m1 (No. 156), 24 atoms in the conventional cell
Cell: a = 5.705 Å, c = 11.598 Å
Ba ×1 at 0.6667 0.3333 0.4236; neighbours 12 O at 2.72–3.12 Å
Ba ×1 at 0.0000 0.0000 0.5734; neighbours 12 O at 2.77–3.18 Å
Ba ×1 at 0.3333 0.6667 0.0018; neighbours 12 O at 2.79–2.85 Å
Ba ×1 at 0.6667 0.3333 0.7939; neighbours 12 O at 2.71–2.99 Å
La ×1 at 0.0000 0.0000 0.2103; neighbours 12 O at 2.53–2.86 Å
Ti ×1 at 0.6667 0.3333 0.1059; neighbours 6 O at 1.92–2.03 Å
Nb ×1 at 0.3333 0.6667 0.6828; neighbours 6 O at 1.84–2.22 Å
Nb ×1 at 0.3333 0.6667 0.3107; neighbours 6 O at 1.86–2.15 Å
Nb ×1 at 0.0000 0.0000 0.9002; neighbours 6 O at 1.94–2.04 Å
O ×3 at 0.0029 0.5014 0.6098; neighbours 1 Nb at 1.84 Å, 4 Ba at 2.71–2.88 Å
O ×3 at 0.6743 0.8371 0.3789; neighbours 1 Nb at 1.86 Å, 1 La at 2.53 Å, 3 Ba at 2.77–2.90 Å
O ×3 at 0.9952 0.4976 0.1940; neighbours 1 Ti at 1.92 Å, 1 Nb at 2.15 Å, 2 Ba at 2.79–3.12 Å, 2 La at 2.86 Å
O ×3 at 0.6705 0.8352 0.8088; neighbours 2 Nb at 1.94–2.22 Å, 4 Ba at 2.79–3.18 Å
O ×3 at 0.8364 0.1636 0.0076; neighbours 1 Ti at 2.03 Å, 1 Nb at 2.04 Å, 1 La at 2.85 Å, 3 Ba at 2.85–2.99 Å
Volume 326.9 Å³ per formula unit, formation energy -1838 kcal/mol